## Relaxed crystal structures (calculated, ±0.05 eV/atom)

### Li3Ho
Space group P2_1/m (No. 11), 8 atoms in the conventional cell
Cell: a = 6.015 Å, b = 3.380 Å, c = 9.015 Å, β = 99.38 °
Li ×2 at 0.3798 0.2500 0.6057; neighbours 7 Li at 2.74–3.08 Å, 2 Ho at 3.56 Å
Li ×2 at 0.9286 0.2500 0.6192; neighbours 7 Li at 2.74–3.03 Å, 2 Ho at 3.47 Å
Li ×2 at 0.3108 0.2500 0.2223; neighbours 4 Li at 2.76–2.79 Å, 4 Ho at 3.15–3.30 Å
Ho ×2 at 0.2300 0.7500 0.9229; neighbours 8 Li at 3.15–3.56 Å, 6 Ho at 3.38–3.72 Å
Volume 90.4 Å³ per formula unit, formation energy 0.118 eV/atom

---

### LiHo3
Space group Pm-3m (No. 221), 4 atoms in the conventional cell
Cell: a = 4.829 Å
Li ×1 at 0.0000 0.0000 0.0000; neighbours 12 Ho at 3.41 Å
Ho ×3 at 0.5000 0.5000 0.0000; neighbours 8 Ho at 3.41 Å, 4 Li at 3.41 Å
Volume 112.6 Å³ per formula unit, formation energy 0.204 eV/atom
Same arrangement of atoms: KCe3, Pr3Y, PtIn3, Yb3Ti

---

### LiHoO2
Space group P2_1/c (No. 14), 16 atoms in the conventional cell
Cell: a = 6.142 Å, b = 6.103 Å, c = 6.238 Å, β = 119.28 °
Li ×4 at 0.7920 0.6561 0.5665; neighbours 3 O at 1.90–2.01 Å
Ho ×4 at 0.7335 0.1312 0.4779; neighbours 6 O at 2.20–2.32 Å
O ×4 at 0.9530 0.3927 0.7631; neighbours 2 Li at 1.97–2.01 Å, 3 Ho at 2.28–2.32 Å
O ×4 at 0.4871 0.1735 0.6527; neighbours 1 Li at 1.90 Å, 3 Ho at 2.20–2.27 Å
Volume 51.0 Å³ per formula unit, formation energy -3.224 eV/atom

---

### LiHo2O3
Space group Cm (No. 8), 12 atoms in the conventional cell
Cell: a = 7.399 Å, b = 3.470 Å, c = 6.609 Å, β = 108.26 °
Li ×2 at 0.5544 0.0000 0.0056; neighbours 5 O at 2.09–2.30 Å
Ho ×2 at 0.8524 0.5000 0.2899; neighbours 6 O at 2.25–2.36 Å
Ho ×2 at 0.7620 0.0000 0.7033; neighbours 5 O at 2.19–2.32 Å
O ×2 at 0.9559 0.5000 0.6612; neighbours 1 Li at 2.16 Å, 4 Ho at 2.19–2.33 Å
O ×2 at 0.6674 0.0000 0.3381; neighbours 1 Li at 2.09 Å, 4 Ho at 2.25–2.29 Å
O ×2 at 0.8685 0.0000 0.0539; neighbours 3 Ho at 2.20–2.36 Å, 3 Li at 2.24–2.30 Å
Volume 80.6 Å³ per formula unit, formation energy -3.032 eV/atom

---

### LiHoS2O8
Space group P-4n2 (No. 118), 24 atoms in the conventional cell
Cell: a = 7.435 Å, c = 5.856 Å
Li ×2 at 0.5000 0.0000 0.7500; neighbours 4 O at 1.85 Å
Ho ×2 at 0.5000 0.0000 0.2500; neighbours 8 O at 2.35–2.40 Å
S ×4 at 0.2769 0.2231 0.7500; neighbours 4 O at 1.46–1.49 Å
O ×8 at 0.4113 0.1828 0.5678; neighbours 1 S at 1.49 Å, 1 Li at 1.85 Å, 1 Ho at 2.40 Å
O ×8 at 0.0942 0.2072 0.6598; neighbours 1 S at 1.46 Å, 1 Ho at 2.35 Å
Volume 161.8 Å³ per formula unit, formation energy -2.189 eV/atom
Same arrangement of atoms: LiErS2O8, LiTbS2O8, LiGdS2O8, LiEuS2O8

---

### LiHo2Ta2O8
Space group C2 (No. 5), 26 atoms in the conventional cell
Cell: a = 6.819 Å, b = 11.101 Å, c = 5.121 Å, β = 128.53 °
Li ×2 at 0.0000 0.1300 0.5000; neighbours 4 O at 1.79–1.96 Å
Ho ×2 at 0.0000 0.3756 0.5000; neighbours 8 O at 2.30–2.50 Å
Ho ×2 at 0.5000 0.1347 0.0000; neighbours 8 O at 2.27–2.53 Å
Ta ×2 at 0.5000 0.3930 0.5000; neighbours 6 O at 1.89–2.29 Å
Ta ×2 at 0.0000 0.0847 0.0000; neighbours 6 O at 1.92–2.10 Å
O ×4 at 0.7356 0.4695 0.9814; neighbours 2 Ta at 2.10 Å, 2 Ho at 2.33–2.53 Å
O ×4 at 0.7668 0.0354 0.5197; neighbours 1 Li at 1.96 Å, 2 Ta at 2.00–2.29 Å, 2 Ho at 2.36–2.50 Å
O ×4 at 0.3543 0.2870 0.6253; neighbours 1 Ta at 1.89 Å, 2 Ho at 2.27–2.30 Å
O ×4 at 0.1377 0.2053 0.8884; neighbours 1 Li at 1.79 Å, 1 Ta at 1.92 Å, 2 Ho at 2.30–2.47 Å
Volume 151.6 Å³ per formula unit, formation energy -3.189 eV/atom

---

### LiHo2Ta2O8
Space group C2 (No. 5), 26 atoms in the conventional cell
Cell: a = 6.782 Å, b = 10.888 Å, c = 5.213 Å, β = 129.37 °
Li ×2 at 0.5000 0.8333 0.5000; neighbours 4 O at 1.87–2.19 Å
Ho ×2 at 0.5000 0.8718 0.0000; neighbours 8 O at 2.26–2.41 Å
Ho ×2 at 0.0000 0.6404 0.5000; neighbours 8 O at 2.28–2.45 Å
Ta ×2 at 0.0000 0.9075 0.0000; neighbours 6 O at 1.91–2.21 Å
Ta ×2 at 0.5000 0.5854 0.5000; neighbours 6 O at 1.91–2.18 Å
O ×4 at 0.7458 0.9703 0.5181; neighbours 2 Ta at 2.06–2.18 Å, 1 Li at 2.19 Å, 2 Ho at 2.35–2.45 Å
O ×4 at 0.7421 0.5323 0.9694; neighbours 2 Ta at 1.98–2.21 Å, 2 Ho at 2.41–2.44 Å
O ×4 at 0.1451 0.7908 0.8873; neighbours 1 Ta at 1.91 Å, 2 Ho at 2.26–2.28 Å
O ×4 at 0.3615 0.7120 0.5975; neighbours 1 Li at 1.87 Å, 1 Ta at 1.91 Å, 2 Ho at 2.30–2.41 Å
Volume 148.8 Å³ per formula unit, formation energy -3.221 eV/atom

---

### Li3Ho3Te2O12
Space group Ia-3d (No. 230), 160 atoms in the conventional cell
Cell: a = 12.208 Å
Li ×24 at 0.3750 0.0000 0.2500; neighbours 4 O at 1.87 Å
Ho ×24 at 0.1250 0.0000 0.2500; neighbours 8 O at 2.34–2.44 Å
Te ×16 at 0.5000 0.5000 0.5000; neighbours 6 O at 1.92 Å
O ×96 at 0.1044 0.1967 0.2764; neighbours 1 Li at 1.87 Å, 1 Te at 1.92 Å, 2 Ho at 2.34–2.44 Å
Volume 227.4 Å³ per formula unit, formation energy -2.649 eV/atom
Same arrangement of atoms: Ca3Sc2Si3O12, Y3Sc3Ga2O12, Mg3Sc2Si3O12, Na3Mn2Ge3O12